Relaxed crystal structures (computed, machine-learned potential, ±0.05 eV/atom)

KU2SbSe8
Space group Cm (No. 8), 24 atoms in the conventional cell
Cell: a = 8.159 Å, b = 11.514 Å, c = 7.334 Å, β = 106.25 °
K ×2; neighbours 8 Se at 3.24–3.36 Å
U ×4; neighbours 8 Se at 2.84–2.97 Å
Sb ×2; neighbours 4 Se at 2.57–2.81 Å
Se ×4; neighbours 1 Se at 2.35 Å, 2 U at 2.92–2.96 Å, 1 K at 3.35 Å
Se ×2; neighbours 1 Sb at 2.57 Å, 2 U at 2.97 Å, 1 K at 3.29 Å
Se ×2; neighbours 1 Sb at 2.58 Å, 2 U at 2.95 Å, 1 K at 3.29 Å
Se ×4; neighbours 1 Se at 2.35 Å, 2 U at 2.90–2.95 Å, 1 K at 3.36 Å
Se ×4; neighbours 1 Sb at 2.81 Å, 2 U at 2.84 Å, 1 K at 3.24 Å
Volume 330.7 Å³ per formula unit, formation energy -1.108 eV/atom

---

K8SnSb4
Space group Fd-3m (No. 227), 104 atoms in the conventional cell
Cell: a = 16.152 Å
K ×16; neighbours 2 Sn at 3.50 Å, 6 Sb at 3.72 Å, 6 K at 3.73 Å
K ×48; neighbours 4 Sb at 3.59–3.62 Å, 6 K at 3.73–4.07 Å
Sn ×8; neighbours 4 Sb at 2.89 Å, 4 K at 3.50 Å
Sb ×32; neighbours 1 Sn at 2.89 Å, 9 K at 3.59–3.72 Å
Volume 526.7 Å³ per formula unit, formation energy -0.536 eV/atom

---

K3SnSb3
Space group Cm (No. 8), 14 atoms in the conventional cell
Cell: a = 17.544 Å, b = 4.255 Å, c = 6.899 Å, β = 95.71 °
K ×2; neighbours 2 Sn at 3.52–3.96 Å, 6 Sb at 3.56–3.89 Å, 6 K at 4.25–4.51 Å
K ×2; neighbours 2 Sn at 3.52 Å, 5 Sb at 3.53–4.05 Å, 8 K at 4.18–4.45 Å
K ×2; neighbours 6 Sb at 3.59–3.81 Å, 1 Sn at 3.83 Å, 8 K at 4.18–4.51 Å
Sn ×2; neighbours 3 Sb at 2.85–2.89 Å, 5 K at 3.52–3.96 Å
Sb ×2; neighbours 2 Sb at 2.86 Å, 6 K at 3.60–3.81 Å
Sb ×2; neighbours 2 Sn at 2.85 Å, 6 K at 3.53–3.90 Å
Sb ×2; neighbours 2 Sb at 2.86 Å, 1 Sn at 2.89 Å, 5 K at 3.56–4.05 Å
Volume 256.2 Å³ per formula unit, formation energy -0.446 eV/atom